Lowest-energy products of mixtures of solids, 0 K (calculated)

TlBr + SmBr3: no products of lower energy found
NiCl2 + RuCl3: no products of lower energy found
PtI2 + Be → Pt + BeI2   -177 ± 8 kJ/mol
5 NiO + 3 V → 5 Ni + V3O5   -784 ± 20 kJ/mol
Sb2Te3 + 3 Nd2Te3 → 2 Sb + 6 NdTe2   -44 ± 70 kJ/mol
AuF3 + 3 Tl → Au + 3 TlF   -607 ± 13 kJ/mol
OsBr4 + 2 Ba → Os + 2 BaBr2   -1435 ± 13 kJ/mol
US3 + Dy2S3: no products of lower energy found
HCl + NiCl2: no products of lower energy found
OsCl4 + 2 Pb → Os + 2 PbCl2   -477 ± 13 kJ/mol

CdI2 + Mg → Cd + MgI2
Formation energies (eV): CdI2 −2.13; Mg 0.00; Cd 0.00; MgI2 −3.81.
ΔE = 1×(0.00) + 1×(−3.81) − 1×(−2.13) − 1×(0.00) = −1.68 ± 0.08 eV

PbS + PdS: no products of lower energy found

3 Hg2F2 + 2 Mo → 6 Hg + 2 MoF3
Formation energies (eV): Hg2F2 −5.06; Mo 0.00; Hg 0.00; MoF3 −9.58.
ΔE = 6×(0.00) + 2×(−9.58) − 3×(−5.06) − 2×(0.00) = −3.98 ± 0.3 eV

MgBr2 + PmBr3: no products of lower energy found

Cr2O3 + RuO2: no products of lower energy found

Pr2O3 + CuO ⟶ CuPr2O4
Formation energies (eV): Pr2O3 -18.63; CuO -1.61; CuPr2O4 -20.65.
ΔE = 1×(-20.65) − 1×(-18.63) − 1×(-1.61) = -0.41 ± 0.12 eV

CeO2 + Ir: no products of lower energy found

V2O5 + Y2O3 ⟶ 2 YVO4
Formation energies (eV): V2O5 -16.27; Y2O3 -19.94; YVO4 -19.38.
ΔE = 2×(-19.38) − 1×(-16.27) − 1×(-19.94) = -2.55 ± 0.2 eV

GeCl4 + Ir: no products of lower energy found

TbN + La: no products of lower energy found

Hg2F2 + WF6: no products of lower energy found

5 TcO2 + 4 Ta = 5 Tc + 2 Ta2O5   -1903 ± 40 kJ/mol
BeI2 + 3 Pd = BePd2 + PdI2   -20 ± 11 kJ/mol
Tb2Se3 + Bi2Se3: no products of lower energy found
2 FeBr3 + Pd = 2 FeBr2 + PdBr2   -74 ± 17 kJ/mol
TaI5 + PdI2: no products of lower energy found
Cr2Te3 + 2 Pr = 2 Cr + Pr2Te3   -659 ± 30 kJ/mol